# Relaxed crystal structures (calculated, ±5 kJ/mol per atom)

### C4H25B9ClN
Space group P2_1/c (No. 14), 160 atoms in the conventional cell
Cell: a = 9.483 Å, b = 10.568 Å, c = 13.748 Å, β = 97.69 °
B ×4; neighbours 1 H at 1.19 Å, 5 B at 1.71–1.80 Å
B ×4; neighbours 1 H at 1.19 Å, 5 B at 1.72–1.78 Å
B ×4; neighbours 1 H at 1.19 Å, 5 B at 1.74–1.80 Å
B ×4; neighbours 3 H at 1.18–1.33 Å, 3 B at 1.71–1.80 Å
B ×4; neighbours 2 H at 1.19–1.37 Å, 4 B at 1.74–1.98 Å
B ×4; neighbours 3 H at 1.19–1.37 Å, 3 B at 1.77–1.98 Å
B ×4; neighbours 2 H at 1.19–1.29 Å, 4 B at 1.74–1.88 Å
B ×4; neighbours 1 H at 1.19 Å, 3 B at 1.72–1.91 Å, 1 Cl at 1.87 Å
B ×4; neighbours 2 H at 1.19–1.32 Å, 4 B at 1.74–1.91 Å
H ×4; neighbours 1 C at 1.09 Å
H ×4; neighbours 1 C at 1.09 Å
H ×4; neighbours 1 C at 1.09 Å
H ×4; neighbours 1 C at 1.09 Å
H ×4; neighbours 1 C at 1.09 Å
H ×4; neighbours 1 C at 1.09 Å
H ×4; neighbours 1 C at 1.09 Å
H ×4; neighbours 1 C at 1.09 Å
H ×4; neighbours 1 C at 1.09 Å
H ×4; neighbours 1 C at 1.09 Å
H ×4; neighbours 1 C at 1.09 Å
H ×4; neighbours 1 C at 1.09 Å
H ×4; neighbours 1 B at 1.19 Å
H ×4; neighbours 1 B at 1.19 Å
H ×4; neighbours 1 B at 1.19 Å
H ×4; neighbours 1 B at 1.18 Å
H ×4; neighbours 1 B at 1.19 Å
H ×4; neighbours 2 B at 1.29–1.37 Å
H ×4; neighbours 2 B at 1.32 Å
H ×4; neighbours 1 B at 1.19 Å
H ×4; neighbours 1 B at 1.20 Å
H ×4; neighbours 1 B at 1.19 Å
H ×4; neighbours 2 B at 1.29–1.37 Å
H ×4; neighbours 1 B at 1.19 Å
H ×4; neighbours 1 B at 1.19 Å
C ×4; neighbours 3 H at 1.09 Å, 1 N at 1.49 Å
C ×4; neighbours 3 H at 1.09 Å, 1 N at 1.49 Å
C ×4; neighbours 3 H at 1.09 Å, 1 N at 1.49 Å
C ×4; neighbours 3 H at 1.09 Å, 1 N at 1.49 Å
N ×4; neighbours 4 C at 1.49 Å
Cl ×4; neighbours 1 B at 1.87 Å
Volume 341.3 Å³ per formula unit, formation energy -562 kJ/mol

### C8H26B2Cl2N20O
Space group Pbcn (No. 60), 236 atoms in the conventional cell
Cell: a = 15.060 Å, b = 9.313 Å, c = 14.760 Å
B ×8; neighbours 4 N at 1.52–1.53 Å
H ×8; neighbours 1 N at 1.02 Å
H ×8; neighbours 1 N at 1.02 Å
H ×8; neighbours 1 N at 1.01 Å
H ×8; neighbours 1 N at 1.01 Å
H ×8; neighbours 1 N at 1.00 Å
H ×8; neighbours 1 N at 1.02 Å
H ×8; neighbours 1 N at 1.01 Å
H ×8; neighbours 1 N at 1.01 Å
H ×8; neighbours 1 N at 1.01 Å
H ×8; neighbours 1 N at 1.01 Å
H ×8; neighbours 1 N at 1.02 Å
H ×8; neighbours 1 N at 1.01 Å
H ×8; neighbours 1 O at 0.98 Å
C ×8; neighbours 3 N at 1.32–1.35 Å
C ×8; neighbours 3 N at 1.33 Å
C ×8; neighbours 3 N at 1.33–1.34 Å
C ×8; neighbours 3 N at 1.33–1.35 Å
N ×8; neighbours 1 H at 1.02 Å, 1 C at 1.32 Å, 1 B at 1.52 Å
N ×8; neighbours 2 C at 1.34 Å
N ×8; neighbours 1 H at 1.02 Å, 1 C at 1.33 Å, 1 B at 1.52 Å
N ×8; neighbours 2 H at 1.01 Å, 1 C at 1.35 Å
N ×8; neighbours 2 H at 1.00 Å, 1 C at 1.34 Å
N ×8; neighbours 1 H at 1.01 Å, 1 C at 1.33 Å, 1 B at 1.53 Å
N ×8; neighbours 2 C at 1.34 Å
N ×8; neighbours 1 H at 1.01 Å, 1 C at 1.33 Å, 1 B at 1.53 Å
N ×8; neighbours 2 H at 1.01 Å, 1 C at 1.34 Å
N ×8; neighbours 2 H at 1.01 Å, 1 C at 1.34 Å
Cl ×8
O ×4; neighbours 2 H at 0.98 Å
Volume 517.5 Å³ per formula unit, formation energy -2078 kJ/mol

### C2H6BCl2NSi
Space group R3c (No. 161), 234 atoms in the conventional cell
Cell: a = 16.758 Å, c = 12.241 Å
Si ×18; neighbours 2 C at 1.84 Å, 2 Cl at 2.06 Å
B ×18; neighbours 2 N at 1.43 Å, 1 C at 1.58 Å
H ×18; neighbours 1 N at 1.01 Å
H ×18; neighbours 1 C at 1.09 Å
H ×18; neighbours 1 C at 1.09 Å
H ×18; neighbours 1 C at 1.09 Å
H ×18; neighbours 1 C at 1.09 Å
H ×18; neighbours 1 C at 1.09 Å
C ×18; neighbours 2 H at 1.09 Å, 1 B at 1.58 Å, 1 Si at 1.84 Å
C ×18; neighbours 3 H at 1.09 Å, 1 Si at 1.84 Å
N ×18; neighbours 1 H at 1.01 Å, 2 B at 1.43 Å
Cl ×18; neighbours 1 Si at 2.07 Å
Cl ×18; neighbours 1 Si at 2.06 Å
Volume 165.4 Å³ per formula unit, formation energy -773 kJ/mol

### C3HBCl2NSi
Space group P2_1/c (No. 14), 36 atoms in the conventional cell
Cell: a = 8.166 Å, b = 10.408 Å, c = 6.302 Å, β = 109.20 °
Si ×4; neighbours 1 N at 1.81 Å, 3 C at 1.86–1.89 Å
B ×4; neighbours 2 N at 1.58–1.60 Å, 2 Cl at 1.79–1.83 Å
H ×4; neighbours 1 N at 1.02 Å
C ×4; neighbours 2 C at 1.34–1.45 Å, 1 Si at 1.89 Å
C ×4; neighbours 2 C at 1.35–1.45 Å
C ×4; neighbours 1 C at 1.35 Å, 2 Si at 1.86–1.89 Å
N ×4; neighbours 1 H at 1.02 Å, 2 B at 1.58–1.60 Å, 1 Si at 1.81 Å
Cl ×4; neighbours 1 B at 1.83 Å
Cl ×4; neighbours 1 B at 1.79 Å
Volume 126.5 Å³ per formula unit, formation energy -71 kJ/mol